# Crystal structures (computed, ±3 kJ/mol per atom)

### VF2
Space group P4_2/mnm (No. 136), 6 atoms in the conventional cell
Cell: a = 4.784 Å, c = 3.225 Å
V ×2; neighbours 6 F at 2.07–2.08 Å
F ×4; neighbours 3 V at 2.07–2.08 Å
Volume 36.9 Å³ per formula unit, formation energy -852 kJ/mol
Same arrangement of atoms: MgF2, HfO2, NiF2, PbBr2

### VF5
Space group Pnma (No. 62), 24 atoms in the conventional cell
Cell: a = 9.932 Å, b = 5.528 Å, c = 6.275 Å
V ×4; neighbours 5 F at 1.69–1.75 Å
F ×8; neighbours 1 V at 1.69 Å
F ×4; neighbours 1 V at 1.71 Å
F ×4; neighbours 1 V at 1.75 Å
F ×4; neighbours 1 V at 1.75 Å
Volume 86.1 Å³ per formula unit, formation energy -1491 kJ/mol